# YAsS polymorphs (calculated, ±7 meV/atom)

A) P2_1/m, 60.9 Å³ per formula unit, energy above the lowest 0 meV/atom; a = 3.825 Å, b = 3.790 Å, c = 8.404 Å, β = 90.8 °
   Y (0.260, 0.250, 0.209): 5 S at 2.77–2.82 Å, 4 As at 3.05–3.12 Å
   As (0.783, 0.250, 0.497): 2 As at 2.52 Å, 4 Y at 3.05–3.12 Å
   S (0.245, 0.250, 0.873): 5 Y at 2.77–2.82 Å

B) Pnma, 60.9 Å³ per formula unit, energy above the lowest 0 meV/atom; a = 16.807 Å, b = 3.790 Å, c = 3.824 Å
   Y (0.645, 0.250, 0.269): 5 S at 2.77–2.82 Å, 4 As at 3.05–3.12 Å
   As (0.999, 0.750, 0.283): 2 As at 2.52 Å, 4 Y at 3.05–3.12 Å
   S (0.813, 0.250, 0.266): 5 Y at 2.77–2.82 Å

---

# Relaxed crystal structure (±0.03 eV/atom)

ZnC12As2N12F12
Space group R-3 (No. 148), 117 atoms in the conventional cell
Cell: a = 9.252 Å, c = 23.450 Å
Zn ×3 at 0.6667 0.3333 0.3333
As ×6 at 0.0000 0.0000 0.6367
C ×18 at 0.5929 0.7010 0.4488
C ×18 at 0.3902 0.4090 0.5868
N ×18 at 0.7878 0.5754 0.5199
N ×18 at 0.5046 0.1264 0.3853
F ×18 at 0.0422 0.1692 0.5946
F ×18 at 0.2943 0.4993 0.3463
Volume 579.5 Å³ per formula unit, formation energy -0.489 eV/atom

---

# Zn3H16As2O16 polymorphs (±7 meV/atom)

1) P1, 354.8 Å³ per formula unit, relative energy 67 meV/atom; a = 4.969 Å, b = 7.975 Å, c = 9.413 Å, α = 105.9 °, β = 94.0 °, γ = 96.1 °
   Zn: 4 to 5 O at 1.88–2.13 Å
   As: 4 O at 1.64–1.79 Å
   H: 1 O at 0.96–1.02 Å
   O: 0 to 1 As at 1.64–1.79 Å, 0 to 2 Zn at 1.88–2.13 Å, 0 to 2 H at 0.96–1.02 Å

2) C2/m, 308.3 Å³ per formula unit, relative energy 0 meV/atom; a = 10.223 Å, b = 13.230 Å, c = 4.726 Å, β = 105.3 °
   Zn: 6 O at 2.02–2.16 Å
   As: 4 O at 1.68–1.70 Å
   H: 1 O at 0.97–0.99 Å
   O: 0 to 1 As at 1.68–1.70 Å, 1 to 2 Zn at 2.02–2.16 Å, 0 to 2 H at 0.97–0.99 Å